Lowest-energy products of mixtures of solids, 0 K (computed)

2 SmI3 + Nd → NdI2 + 2 SmI2
Formation energies (kJ/mol): SmI3 -586.5; Nd 0.0; NdI2 -437.5; SmI2 -533.7.
ΔE = 1×(-437.5) + 2×(-533.7) − 2×(-586.5) − 1×(0.0) ≈ -332 ± 17 kJ/mol

6 CdO + 5 Sb2O3 → 4 Sb + 3 Cd2Sb2O7
Formation energies (kJ/mol): CdO -256.8; Sb2O3 -714.8; Sb 0.0; Cd2Sb2O7 -1739.9.
ΔE = 4×(0.0) + 3×(-1739.9) − 6×(-256.8) − 5×(-714.8) ≈ -105 ± 70 kJ/mol

4 MnSe + 3 Pu → 4 Mn + Pu3Se4
Formation energies (kJ/mol): MnSe -184.8; Pu 0.0; Mn 0.0; Pu3Se4 -1359.0.
ΔE = 4×(0.0) + 1×(-1359.0) − 4×(-184.8) − 3×(0.0) ≈ -620 ± 40 kJ/mol


2 SmI3 + Th = 2 SmI2 + ThI2   -2.66 ± 0.18 eV
3 MoS2 + 4 Nd = 3 Mo + 2 Nd2S3   -15.57 ± 0.4 eV
IrF3 + Sc = Ir + ScF3   -11.49 ± 0.1 eV
PbSe + Sr = Pb + SrSe   -3.75 ± 0.12 eV
GeTe + Zn = Ge + ZnTe   -1.08 ± 0.12 eV
Ce2Te3 + Lu2Te3: no products of lower energy found
CaBr2 + Ir: no products of lower energy found
Li2Se + Ca = 2 Li + CaSe   -0.27 ± 0.15 eV
IrO2 + CaO = CaIrO3   -0.20 ± 0.08 eV
15 HoCl3 + 4 Lu = 3 Ho5Cl11 + 4 LuCl3   -5.02 ± 0.8 eV